Crystal structure (calculated, ±3 kJ/mol per atom)

Sr2MgCu4O6
Space group Cmmm (No. 65), 26 atoms in the conventional cell
Cell: a = 3.874 Å, b = 26.217 Å, c = 3.246 Å
Sr ×4 at 0.5000 0.3607 0.5000; neighbours 8 O at 2.53–2.81 Å
Mg ×2 at 0.0000 0.0000 0.5000; neighbours 4 O at 2.11 Å
Cu ×4 at 0.5000 0.0587 0.0000; neighbours 3 O at 1.95–2.12 Å
Cu ×4 at 0.5000 0.2127 0.0000; neighbours 4 O at 1.90–1.94 Å
O ×4 at 0.0000 0.3604 0.0000; neighbours 2 Cu at 1.91–2.12 Å, 4 Sr at 2.53 Å
O ×4 at 0.5000 0.2852 0.0000; neighbours 3 Cu at 1.90–1.94 Å, 2 Sr at 2.56 Å
O ×4 at 0.5000 0.4484 0.0000; neighbours 2 Cu at 1.95 Å, 2 Mg at 2.11 Å, 2 Sr at 2.81 Å
Volume 164.9 Å³ per formula unit, formation energy -2112 kJ/mol

Crystal structure (±0.7 kcal/mol per atom)

SrMg6VO8
Space group P4/mmm (No. 123), 16 atoms in the conventional cell
Cell: a = 4.408 Å, c = 8.722 Å
Sr ×1 at 0.5000 0.5000 0.5000
Mg ×1 at 0.0000 0.0000 0.0000
Mg ×1 at 0.0000 0.0000 0.5000
Mg ×4 at 0.0000 0.5000 0.7594
V ×1 at 0.5000 0.5000 0.0000
O ×2 at 0.5000 0.5000 0.7671
O ×2 at 0.0000 0.0000 0.7529
O ×2 at 0.0000 0.5000 0.0000
O ×2 at 0.0000 0.5000 0.5000
Volume 169.5 Å³ per formula unit, formation energy -1022 kcal/mol
Same arrangement of atoms: Mg6ZnNbO8, Mg6CdCuO8, LiMg6AlO8, KMg6CeO8